Crystal structures (computed, ±1.2 kcal/mol per atom)

### AgCrTiS4
Space group Pnma (No. 62), 28 atoms in the conventional cell
Cell: a = 5.862 Å, b = 8.572 Å, c = 11.769 Å
Ti ×4 at 0.1335 0.2500 0.9654; neighbours 4 S at 2.17–2.31 Å, 1 Cr at 2.79 Å
Cr ×4 at 0.9991 0.7500 0.2620; neighbours 6 S at 2.36–2.52 Å, 1 Ti at 2.79 Å
Ag ×4 at 0.1632 0.2500 0.3659; neighbours 5 S at 2.54–2.75 Å
S ×8 at 0.2471 0.4379 0.8367; neighbours 1 Ti at 2.31 Å, 2 Cr at 2.36–2.46 Å, 1 Ag at 2.75 Å
S ×4 at 0.7299 0.2500 0.3563; neighbours 1 Ti at 2.17 Å, 2 Ag at 2.54–2.64 Å
S ×4 at 0.2394 0.7500 0.0843; neighbours 1 Ti at 2.26 Å, 2 Cr at 2.36–2.52 Å, 1 Ag at 2.63 Å
Volume 147.9 Å³ per formula unit, formation energy -121 kcal/mol

---

### RbCu2H2C3N3O
Space group P2_1/c (No. 14), 48 atoms in the conventional cell
Cell: a = 11.962 Å, b = 8.420 Å, c = 7.382 Å, β = 96.35 °
Rb ×4 at 0.1992 0.4419 0.6465; neighbours 2 O at 2.90–2.93 Å, 6 N at 3.24–3.67 Å
Cu ×4 at 0.6024 0.2859 0.6761; neighbours 2 C at 1.90 Å, 1 N at 1.99 Å
Cu ×4 at 0.0633 0.8965 0.6198; neighbours 1 C at 1.88 Å, 2 N at 1.94–2.00 Å
H ×4 at 0.3862 0.2899 0.3860; neighbours 1 O at 0.97 Å
H ×4 at 0.3745 0.1528 0.5160; neighbours 1 O at 0.97 Å
C ×4 at 0.5309 0.4786 0.7320; neighbours 1 N at 1.17 Å, 1 Cu at 1.90 Å
C ×4 at 0.0413 0.0907 0.7354; neighbours 1 N at 1.17 Å, 1 Cu at 1.88 Å
C ×4 at 0.7298 0.2278 0.5578; neighbours 1 N at 1.17 Å, 1 Cu at 1.90 Å
N ×4 at 0.5154 0.0957 0.7358; neighbours 1 C at 1.17 Å, 1 Cu at 1.99 Å, 1 Rb at 3.67 Å
N ×4 at 0.9758 0.7055 0.6826; neighbours 1 C at 1.17 Å, 1 Cu at 2.00 Å, 3 Rb at 3.24–3.51 Å
N ×4 at 0.1910 0.8153 0.5073; neighbours 1 C at 1.17 Å, 1 Cu at 1.94 Å, 2 Rb at 3.31–3.37 Å
O ×4 at 0.3303 0.2279 0.4395; neighbours 2 H at 0.97 Å, 2 Rb at 2.90–2.93 Å
Volume 184.7 Å³ per formula unit, formation energy -76 kcal/mol

---

### CsHo3Te5
Space group Pnma (No. 62), 36 atoms in the conventional cell
Cell: a = 23.611 Å, b = 4.359 Å, c = 12.868 Å
Cs ×4 at 0.5889 0.7500 0.3530; neighbours 7 Te at 3.81–3.99 Å, 4 Cs at 4.36–6.06 Å, 3 Ho at 4.60–4.87 Å
Ho ×4 at 0.1970 0.7500 0.4572; neighbours 6 Te at 2.99–3.12 Å, 7 Ho at 4.24–4.47 Å, 1 Cs at 4.74 Å
Ho ×4 at 0.1741 0.7500 0.8024; neighbours 6 Te at 3.00–3.13 Å, 7 Ho at 4.24–4.47 Å, 1 Cs at 4.87 Å
Ho ×4 at 0.9456 0.7500 0.3890; neighbours 6 Te at 3.00–3.09 Å, 8 Ho at 4.34–4.47 Å, 1 Cs at 4.60 Å
Te ×4 at 0.0689 0.7500 0.4446; neighbours 4 Ho at 3.00–3.07 Å, 1 Cs at 3.86 Å
Te ×4 at 0.0460 0.7500 0.7752; neighbours 3 Ho at 3.04 Å, 2 Cs at 3.99 Å
Te ×4 at 0.3024 0.7500 0.7983; neighbours 3 Ho at 2.99–3.03 Å, 2 Cs at 3.89 Å
Te ×4 at 0.3249 0.7500 0.4626; neighbours 3 Ho at 3.00–3.02 Å, 2 Cs at 3.81 Å
Te ×4 at 0.8153 0.7500 0.3709; neighbours 5 Ho at 3.09–3.13 Å
Volume 331.1 Å³ per formula unit, formation energy -345 kcal/mol

* * *

Crystal structures (±0.05 eV/atom)

CNSe
Space group P2_12_12_1 (No. 19), 24 atoms in the conventional cell
Cell: a = 4.924 Å, b = 6.385 Å, c = 15.670 Å
C ×4 at 0.6340 0.4640 0.0194; neighbours 1 N at 1.16 Å, 1 Se at 1.85 Å
C ×4 at 0.6257 0.2943 0.7219; neighbours 1 N at 1.16 Å, 1 Se at 1.85 Å
Se ×4 at 0.6274 0.8351 0.1501; neighbours 1 C at 1.85 Å, 1 Se at 2.35 Å
Se ×4 at 0.9073 0.9772 0.8899; neighbours 1 C at 1.85 Å, 1 Se at 2.35 Å
N ×4 at 0.7737 0.4237 0.9619; neighbours 1 C at 1.16 Å
N ×4 at 0.0387 0.6368 0.2670; neighbours 1 C at 1.16 Å
Volume 61.6 Å³ per formula unit, formation energy 0.571 eV/atom

---

CaCr4S8
Space group R3m (No. 160), 39 atoms in the conventional cell
Cell: a = 6.771 Å, c = 19.691 Å
Ca ×3 at 0.0000 0.0000 0.4971; neighbours 6 S at 2.76 Å
Cr ×9 at 0.6467 0.8233 0.3340; neighbours 6 S at 2.35–2.40 Å
Cr ×3 at 0.3333 0.6667 0.6649; neighbours 6 S at 2.35–2.36 Å
S ×9 at 0.3375 0.1688 0.3994; neighbours 3 Cr at 2.35–2.40 Å, 1 Ca at 2.76 Å
S ×9 at 0.1678 0.8322 0.5964; neighbours 3 Cr at 2.36 Å, 1 Ca at 2.77 Å
S ×3 at 0.3333 0.6667 0.4086; neighbours 3 Cr at 2.35 Å
S ×3 at 0.6667 0.3333 0.6067; neighbours 3 Cr at 2.39 Å
Volume 260.6 Å³ per formula unit, formation energy -0.991 eV/atom

---

Nb6V3Ni3C2
Space group Imm2 (No. 44), 56 atoms in the conventional cell
Cell: a = 8.142 Å, b = 8.144 Å, c = 11.538 Å
Nb ×2 at 0.5000 0.5000 0.5695; neighbours 2 C at 2.19 Å, 2 Ni at 2.79 Å, 4 V at 2.90–2.98 Å, 8 Nb at 3.03–3.14 Å
Nb ×2 at 0.0000 0.0000 0.6883; neighbours 2 C at 2.15 Å, 4 Ni at 2.79–2.98 Å, 2 V at 2.93 Å, 8 Nb at 3.06 Å
Nb ×8 at 0.1893 0.1905 0.8740; neighbours 2 C at 2.17 Å, 3 Ni at 2.79–2.97 Å, 3 V at 2.93–2.98 Å, 8 Nb at 3.03–3.14 Å
Nb ×2 at 0.5000 0.0000 0.9380; neighbours 2 C at 2.16 Å, 4 Ni at 2.81–3.01 Å, 2 V at 2.91 Å, 8 Nb at 3.05 Å
Nb ×2 at 0.0000 0.5000 0.8156; neighbours 2 C at 2.18 Å, 4 V at 2.76–2.99 Å, 2 Ni at 2.95 Å, 8 Nb at 3.03–3.10 Å
Nb ×8 at 0.8111 0.3110 0.6237; neighbours 2 C at 2.17 Å, 3 V at 2.76–2.99 Å, 3 Ni at 2.79–2.96 Å, 8 Nb at 3.03–3.10 Å
V ×4 at 0.2494 0.0000 0.5052; neighbours 5 Ni at 2.40–2.46 Å, 1 V at 2.55 Å, 6 Nb at 2.92–2.99 Å
V ×4 at 0.5000 0.7605 0.7511; neighbours 4 Ni at 2.40–2.50 Å, 2 V at 2.55 Å, 6 Nb at 2.91–2.99 Å
V ×4 at 0.3369 0.5000 0.7930; neighbours 4 V at 2.55–2.66 Å, 2 Ni at 2.61 Å, 6 Nb at 2.76–2.95 Å
Ni ×4 at 0.5000 0.3447 0.9545; neighbours 5 V at 2.46–2.61 Å, 1 Ni at 2.53 Å, 6 Nb at 2.79–2.98 Å
Ni ×4 at 0.6583 0.0000 0.7023; neighbours 3 V at 2.40 Å, 3 Ni at 2.57 Å, 6 Nb at 2.79–3.01 Å
Ni ×4 at 0.5000 0.1589 0.5452; neighbours 3 V at 2.46 Å, 3 Ni at 2.57–2.59 Å, 6 Nb at 2.79–2.96 Å
C ×4 at 0.2494 0.0000 0.9986; neighbours 6 Nb at 2.16–2.19 Å
C ×4 at 0.0000 0.2499 0.7490; neighbours 6 Nb at 2.15–2.18 Å
Volume 191.3 Å³ per formula unit, formation energy -0.389 eV/atom

---

MgMn2O4
Space group P2/m (No. 10), 7 atoms in the conventional cell
Cell: a = 5.118 Å, b = 2.924 Å, c = 5.324 Å, β = 108.48 °
Mg ×1 at 0.0000 0.5000 0.5000; neighbours 6 O at 2.08 Å
Mn ×1 at 0.5000 0.0000 0.5000; neighbours 6 O at 1.90–1.93 Å
Mn ×1 at 0.5000 0.5000 0.0000; neighbours 6 O at 2.17–2.19 Å
O ×2 at 0.7103 0.5000 0.7004; neighbours 3 Mn at 1.93–2.19 Å, 1 Mg at 2.08 Å
O ×2 at 0.7339 0.0000 0.2852; neighbours 3 Mn at 1.90–2.17 Å, 2 Mg at 2.08 Å
Volume 75.6 Å³ per formula unit, formation energy -2.301 eV/atom

---

Sm2Re2Si2C
Space group C2/m (No. 12), 14 atoms in the conventional cell
Cell: a = 10.929 Å, b = 4.013 Å, c = 6.995 Å, β = 127.62 °
Sm ×4 at 0.4271 0.0000 0.7005; neighbours 2 C at 2.65 Å, 5 Si at 3.05–3.14 Å, 6 Re at 3.26–3.39 Å, 6 Sm at 3.46–4.01 Å
Re ×4 at 0.7926 0.0000 0.9109; neighbours 1 C at 1.95 Å, 3 Si at 2.46 Å, 2 Re at 2.80 Å, 6 Sm at 3.26–3.39 Å
Si ×4 at 0.3583 0.5000 0.3154; neighbours 3 Re at 2.46 Å, 1 Si at 2.55 Å, 5 Sm at 3.05–3.14 Å
C ×2 at 0.0000 0.0000 0.0000; neighbours 2 Re at 1.95 Å, 4 Sm at 2.65 Å
Volume 121.5 Å³ per formula unit, formation energy -0.630 eV/atom

---

Li4Co3Sn5O16
Space group P1 (No. 1), 56 atoms in the conventional cell
Cell: a = 5.957 Å, b = 10.405 Å, c = 11.287 Å, α = 117.37 °, β = 104.37 °, γ = 90.49 °
Li ×1 at 0.5474 0.2215 0.1118; neighbours 4 O at 1.94–2.02 Å
Li ×1 at 0.0485 0.7252 0.1149; neighbours 4 O at 1.90–2.11 Å
Li ×1 at 0.0347 0.0164 0.0125; neighbours 4 O at 1.75–2.17 Å
Li ×1 at 0.5470 0.5198 0.0142; neighbours 4 O at 1.73–2.22 Å
Li ×1 at 0.2712 0.2528 0.5002; neighbours 4 O at 1.80–1.96 Å
Li ×1 at 0.7705 0.7548 0.5010; neighbours 4 O at 1.77–1.96 Å
Li ×1 at 0.7931 0.1292 0.5910; neighbours 4 O at 1.92–2.04 Å
Li ×1 at 0.2908 0.6316 0.5947; neighbours 4 O at 1.96–2.08 Å
Co ×1 at 0.6468 0.4766 0.7842; neighbours 6 O at 1.90–2.01 Å
Co ×1 at 0.3956 0.0602 0.2837; neighbours 6 O at 1.91–2.01 Å
Co ×1 at 0.6452 0.8118 0.2873; neighbours 6 O at 2.06–2.14 Å
Co ×1 at 0.1422 0.9780 0.7832; neighbours 6 O at 2.04–2.14 Å
Co ×1 at 0.9025 0.5536 0.2890; neighbours 6 O at 1.90–1.99 Å
Co ×1 at 0.1429 0.3130 0.2871; neighbours 6 O at 1.91–2.00 Å
Sn ×1 at 0.8868 0.7242 0.7874; neighbours 6 O at 1.99–2.08 Å
Sn ×1 at 0.3914 0.2227 0.7832; neighbours 6 O at 2.01–2.09 Å
Sn ×1 at 0.7459 0.4131 0.5012; neighbours 6 O at 2.02–2.18 Å
Sn ×1 at 0.2473 0.9134 0.5005; neighbours 6 O at 2.00–2.19 Å
Sn ×1 at 0.1393 0.4769 0.7866; neighbours 6 O at 2.03–2.07 Å
Sn ×1 at 0.6325 0.9761 0.7845; neighbours 6 O at 2.00–2.07 Å
Sn ×1 at 0.8895 0.0578 0.2844; neighbours 6 O at 2.00–2.10 Å
Sn ×1 at 0.3938 0.5568 0.2876; neighbours 6 O at 1.98–2.10 Å
Sn ×1 at 0.4940 0.8404 0.0176; neighbours 6 O at 2.04–2.11 Å
Sn ×1 at 0.9933 0.3375 0.0168; neighbours 6 O at 2.02–2.12 Å
O ×1 at 0.7127 0.5405 0.4069; neighbours 1 Li at 1.96 Å, 1 Co at 1.99 Å, 2 Sn at 2.03–2.10 Å
O ×1 at 0.2095 0.0397 0.3996; neighbours 1 Li at 1.95 Å, 1 Co at 1.99 Å, 2 Sn at 2.08 Å
O ×1 at 0.0507 0.5681 0.6564; neighbours 1 Li at 1.97 Å, 3 Sn at 2.06–2.18 Å
O ×1 at 0.5570 0.0693 0.6541; neighbours 1 Li at 1.94 Å, 3 Sn at 2.06–2.19 Å
O ×1 at 0.9320 0.6087 0.8954; neighbours 1 Co at 1.91 Å, 2 Sn at 2.04 Å, 1 Li at 2.11 Å
O ×1 at 0.4540 0.1236 0.9025; neighbours 2 Sn at 2.01–2.03 Å, 1 Li at 2.01 Å, 1 Co at 2.10 Å
O ×1 at 0.3578 0.3488 0.6874; neighbours 1 Li at 1.80 Å, 1 Co at 1.90 Å, 2 Sn at 2.03 Å
O ×1 at 0.8353 0.8387 0.6848; neighbours 1 Li at 1.77 Å, 2 Sn at 1.99 Å, 1 Co at 2.04 Å
O ×1 at 0.1078 0.1044 0.1942; neighbours 1 Li at 1.75 Å, 2 Co at 1.91–1.94 Å, 1 Sn at 2.02 Å
O ×1 at 0.6148 0.5821 0.1919; neighbours 1 Li at 1.73 Å, 2 Co at 1.90–2.11 Å, 1 Sn at 1.98 Å
O ×1 at 0.9719 0.2862 0.4061; neighbours 1 Li at 1.96 Å, 1 Co at 1.98 Å, 2 Sn at 2.04–2.10 Å
O ×1 at 0.4626 0.7790 0.4067; neighbours 1 Li at 1.96 Å, 2 Sn at 2.02–2.04 Å, 1 Co at 2.06 Å
O ×1 at 0.5997 0.5629 0.6631; neighbours 1 Co at 1.92 Å, 2 Sn at 2.07–2.17 Å, 1 Li at 2.08 Å
O ×1 at 0.1035 0.0738 0.6489; neighbours 1 Li at 1.99 Å, 2 Sn at 2.04–2.12 Å, 1 Co at 2.14 Å
O ×1 at 0.8181 0.3493 0.6626; neighbours 1 Co at 1.93 Å, 1 Li at 2.04 Å, 2 Sn at 2.07–2.16 Å
O ×1 at 0.3281 0.8438 0.6546; neighbours 1 Li at 1.98 Å, 2 Sn at 2.03–2.13 Å, 1 Co at 2.06 Å
O ×1 at 0.2071 0.3723 0.9067; neighbours 3 Sn at 2.07–2.12 Å, 1 Li at 2.22 Å
O ×1 at 0.7025 0.8735 0.9069; neighbours 3 Sn at 2.07–2.09 Å, 1 Li at 2.17 Å
O ×1 at 0.4380 0.2789 0.3931; neighbours 1 Li at 1.85 Å, 2 Co at 2.00 Å, 1 Sn at 2.02 Å
O ×1 at 0.9521 0.7705 0.3955; neighbours 1 Li at 1.85 Å, 2 Co at 1.99–2.10 Å, 1 Sn at 2.00 Å
O ×1 at 0.5668 0.0661 0.1614; neighbours 1 Co at 1.93 Å, 1 Li at 1.94 Å, 2 Sn at 2.10 Å
O ×1 at 0.0684 0.5594 0.1628; neighbours 1 Co at 1.95 Å, 1 Li at 2.03 Å, 2 Sn at 2.09 Å
O ×1 at 0.8009 0.8381 0.1492; neighbours 1 Li at 1.90 Å, 2 Sn at 2.05 Å, 1 Co at 2.11 Å
O ×1 at 0.2918 0.3316 0.1615; neighbours 1 Co at 1.92 Å, 1 Li at 1.95 Å, 2 Sn at 2.09–2.12 Å
O ×1 at 0.6813 0.0405 0.3922; neighbours 2 Co at 1.91–2.09 Å, 1 Li at 1.92 Å, 1 Sn at 2.00 Å
O ×1 at 0.1869 0.5213 0.3906; neighbours 2 Co at 1.91–1.92 Å, 1 Li at 1.96 Å, 1 Sn at 2.03 Å
O ×1 at 0.6955 0.3735 0.8978; neighbours 1 Li at 1.89 Å, 1 Co at 1.99 Å, 2 Sn at 2.08 Å
O ×1 at 0.1908 0.8642 0.9023; neighbours 1 Li at 1.93 Å, 2 Sn at 2.03 Å, 1 Co at 2.14 Å
O ×1 at 0.3426 0.8497 0.1645; neighbours 2 Co at 1.94–2.14 Å, 1 Li at 1.97 Å, 1 Sn at 2.04 Å
O ×1 at 0.8626 0.3434 0.1760; neighbours 2 Co at 1.93 Å, 1 Li at 2.02 Å, 1 Sn at 2.11 Å
O ×1 at 0.9419 0.1167 0.9039; neighbours 1 Li at 1.94 Å, 2 Sn at 2.02–2.06 Å, 1 Co at 2.10 Å
O ×1 at 0.4553 0.6106 0.8997; neighbours 1 Li at 1.91 Å, 1 Co at 2.01 Å, 2 Sn at 2.06–2.11 Å
Volume 297.8 Å³ per formula unit, formation energy -1.880 eV/atom